# Ternary sulfides from La2S3 and sulfides of the alkaline earth metals (computed, machine-learned potential, ±4 kcal/mol)

element  reaction                reaction energy per formula unit formed (kcal/mol)
Ca       CaS + La2S3 -> CaLa2S4  1
Sr       SrS + La2S3 -> SrLa2S4  -3
Ba       BaS + La2S3 -> BaLa2S4  -2


# Ternary sulfides from Nd2S3 and sulfides of the alkaline earth metals

| element | reaction | reaction energy per formula unit formed (kcal/mol) |
| --- | --- | --- |
| Ca | CaS + Nd2S3 → CaNd2S4 | 2 |
| Sr | SrS + Nd2S3 → SrNd2S4 | 0 |
| Ba | BaS + Nd2S3 → BaNd2S4 | -3 |


# Ternary chlorides from AlCl3 and chlorides of the alkaline earth metals (±8 kJ/mol)

element,reaction,reaction energy per formula unit formed (kJ/mol),change in volume (%)
Mg,MgCl2 + 2 AlCl3 → MgAl2Cl8,8,17.0
Ca,CaCl2 + 2 AlCl3 → CaAl2Cl8,-10,20.5
Sr,SrCl2 + 2 AlCl3 → SrAl2Cl8,-30,15.9
Ba,BaCl2 + 2 AlCl3 → BaAl2Cl8,-32,24.7